Lowest-energy products of mixtures of solids, 0 K (computed, from a machine-learned potential)

RbBr + CsBr: no products of lower energy found
2 CeI3 + 3 Ca ⟶ 2 Ce + 3 CaI2   -3.09 ± 0.2 eV
In2Se3 + 3 Ba ⟶ 2 In + 3 BaSe   -11.07 ± 0.3 eV
LiCl + Zn: no products of lower energy found
3 PCl5 + 5 Ce ⟶ 3 P + 5 CeCl3   -41.26 ± 0.5 eV
TiO2 + Tc: no products of lower energy found
NiF2 + YF3: no products of lower energy found
GeS2 + U ⟶ Ge + US2   -4.17 ± 0.3 eV

Crystal structure (±3 kJ/mol per atom)

RbGeBr3
Space group Pna2_1 (No. 33), 20 atoms in the conventional cell
Cell: a = 8.192 Å, b = 7.365 Å, c = 11.116 Å
Rb ×4; neighbours 9 Br at 3.45–4.05 Å
Ge ×4; neighbours 3 Br at 2.52–2.55 Å
Br ×4; neighbours 1 Ge at 2.55 Å, 3 Rb at 3.50–3.69 Å
Br ×4; neighbours 1 Ge at 2.52 Å, 3 Rb at 3.46–3.65 Å
Br ×4; neighbours 1 Ge at 2.52 Å, 3 Rb at 3.45–4.05 Å
Volume 167.7 Å³ per formula unit, formation energy −577 kJ/mol

Crystal structure (±0.03 eV/atom)

RbCaBr3
Space group Pnma (No. 62), 20 atoms in the conventional cell
Cell: a = 8.003 Å, b = 11.065 Å, c = 7.681 Å
Rb ×4 at 0.4307 0.2500 0.5218; neighbours 9 Br at 3.39–4.42 Å
Ca ×4 at 0.0000 0.0000 0.5000; neighbours 6 Br at 2.85–2.88 Å
Br ×8 at 0.2004 0.0451 0.8035; neighbours 2 Ca at 2.87 Å, 3 Rb at 3.41–3.82 Å
Br ×4 at 0.5172 0.2500 0.0895; neighbours 2 Ca at 2.85 Å, 3 Rb at 3.39–4.42 Å
Volume 170.0 Å³ per formula unit, formation energy -2.238 eV/atom

Solid-state reactions, energies at 0 K

3 RbBr + NdF3 ⟶ 3 RbF + NdBr3
Formation energies (kJ/mol): RbBr -389; NdF3 -1699; RbF -558; NdBr3 -842.
ΔE = 3×(-558) + 1×(-842) − 3×(-389) − 1×(-1699) = 350 ± 7 kJ/mol

Na2O + CdS ⟶ Na2S + CdO
Formation energies (kJ/mol): Na2O -414; CdS -155; Na2S -372; CdO -257.
ΔE = 1×(-372) + 1×(-257) − 1×(-414) − 1×(-155) = -60 ± 11 kJ/mol

RbBr polymorphs (±7 meV/atom)

A) Pm-3m, 66.9 Å³ per formula unit, energy above the lowest 16 meV/atom
   Rb: 8 Br at 3.52 Å
   Br: 8 Rb at 3.52 Å

B) Fm-3m, 79.3 Å³ per formula unit, energy above the lowest 0 meV/atom
   Rb: 6 Br at 3.41 Å
   Br: 6 Rb at 3.41 Å

Solid-state reactions, energies at 0 K

6 RbBr + Sc2O3 = 3 Rb2O + 2 ScBr3   445 ± 7 kcal/mol
AlF3 + LaN = AlN + LaF3   -60 ± 5 kcal/mol
4 YCl3 + 3 HfI4 = 4 YI3 + 3 HfCl4   6 ± 5 kcal/mol
3 Rb2S + Nd2Se3 = 3 Rb2Se + Nd2S3   -33 ± 10 kcal/mol
3 MgTe + 2 ScF3 = 3 MgF2 + Sc2Te3   -35 ± 10 kcal/mol
2 LiI + Na2Te = Li2Te + 2 NaI   -15 ± 5 kcal/mol

Rb3LaBr6 polymorphs (±1.5 kcal/mol)

1) Fm-3m, 445.1 Å³ per formula unit, relative energy 25.3 kcal/mol; a = 12.120 Å
   Rb: 6 to 12 Br at 3.17–4.29 Å
   La: 6 Br at 2.89 Å
   Br: 1 La at 2.89 Å, 5 Rb at 3.17–4.29 Å
2) P2_1/c, 376.7 Å³ per formula unit, relative energy 0.0 kcal/mol; a = 14.132 Å, b = 8.434 Å, c = 13.336 Å, β = 108.6 °
   Rb: 8 to 9 Br at 3.25–4.13 Å
   La: 6 Br at 2.88–2.96 Å
   Br: 1 La at 2.88–2.96 Å, 4 to 5 Rb at 3.25–4.13 Å

Solid-state reactions, energies at 0 K

3 RbBr + YI3 ⟶ 3 RbI + YBr3
Formation energies (kJ/mol): RbBr -388.6; YI3 -631.4; RbI -333.5; YBr3 -834.0.
ΔE = 3×(-333.5) + 1×(-834.0) − 3×(-388.6) − 1×(-631.4) ≈ -37 ± 7 kJ/mol

3 Cs2S + 2 GaI3 ⟶ 6 CsI + Ga2S3
Formation energies (kJ/mol): Cs2S -361.14; GaI3 -224.81; CsI -348.18; Ga2S3 -418.42.
ΔE = 6×(-348.18) + 1×(-418.42) − 3×(-361.14) − 2×(-224.81) ≈ -974 ± 40 kJ/mol

Rb2ZnBr4 polymorphs (±5 kJ/mol)

A) Pnma, 238.1 Å³ per formula unit, energy above the lowest 2.7 kJ/mol
   Rb: 8 to 9 Br at 3.38–3.92 Å
   Zn: 4 Br at 2.38–2.41 Å
   Br: 1 Zn at 2.38–2.41 Å, 4 to 5 Rb at 3.38–3.92 Å

B) Pna2_1, 237.9 Å³ per formula unit, energy above the lowest 0.3 kJ/mol
   Rb: 8 to 10 Br at 3.36–4.44 Å
   Zn: 4 Br at 2.38–2.42 Å
   Br: 1 Zn at 2.38–2.42 Å, 3 to 5 Rb at 3.36–4.44 Å

C) Pc, 238.1 Å³ per formula unit, energy above the lowest 0.0 kJ/mol
   Rb: 8 to 10 Br at 3.33–4.44 Å
   Zn: 4 Br at 2.37–2.44 Å
   Br: 1 Zn at 2.37–2.44 Å, 3 to 5 Rb at 3.33–4.44 Å

D) P2_1/c, 236.6 Å³ per formula unit, energy above the lowest 0.0 kJ/mol
   Rb: 8 to 9 Br at 3.39–4.36 Å
   Zn: 4 Br at 2.38–2.41 Å
   Br: 1 Zn at 2.38–2.41 Å, 4 to 5 Rb at 3.39–4.36 Å

Lowest-energy products of mixtures of solids, 0 K

RbBr + TlBr3: no products of lower energy found

ThBr4 + 2 Sr → Th + 2 SrBr2
Formation energies (eV): ThBr4 -9.81; Sr 0.00; Th 0.00; SrBr2 -7.36.
ΔE = 1×(0.00) + 2×(-7.36) − 1×(-9.81) − 2×(0.00) = -4.91 ± 0.14 eV

6 AsCl5 + 15 Cu → As + 5 AsCl3 + 15 CuCl
Formation energies (eV): AsCl5 -3.54516; Cu 0.00000; As 0.00000; AsCl3 -3.37720; CuCl -1.40934.
ΔE = 1×(0.00000) + 5×(-3.37720) + 15×(-1.40934) − 6×(-3.54516) − 15×(0.00000) ≈ -16.76 ± 0.8 eV

TcCl4 + CuCl2: no products of lower energy found

BaF2 + La: no products of lower energy found

MoCl4 + CeCl3: no products of lower energy found

OsS2 + Y2S3: no products of lower energy found

AlN + Hf3N4: no products of lower energy found

PrF3 + Ir: no products of lower energy found

OsSe2 + SrSe: no products of lower energy found